## Polymorphs of Li2MnCrO4 (computed, machine-learned potential, ±5 kJ/mol)

A) C222_1, 68.7 Å³ per formula unit, energy above the lowest 12.0 kJ/mol
   Li: 6 O at 2.01–2.30 Å
   Mn: 6 O at 1.91–2.14 Å
   Cr: 6 O at 1.97–2.03 Å
   O: 1 to 2 Mn at 1.91–2.14 Å, 1 to 2 Cr at 1.97–2.03 Å, 3 Li at 2.01–2.30 Å
B) P2/m, 70.3 Å³ per formula unit, energy above the lowest 8.3 kJ/mol
   Li: 6 O at 2.08–2.26 Å
   Mn: 6 O at 1.94–2.18 Å
   Cr: 6 O at 1.98–2.02 Å
   O: 1 to 2 Mn at 1.94–2.18 Å, 1 to 2 Cr at 1.98–2.02 Å, 3 Li at 2.08–2.26 Å
C) C2/c, 70.4 Å³ per formula unit, energy above the lowest 0.0 kJ/mol
   Li: 6 O at 2.07–2.29 Å
   Mn: 6 O at 1.91–2.21 Å
   Cr: 6 O at 1.98–2.01 Å
   O: 1 to 2 Mn at 1.91–2.21 Å, 1 to 2 Cr at 1.98–2.01 Å, 3 Li at 2.07–2.29 Å
D) P-1, 70.4 Å³ per formula unit, energy above the lowest 5.5 kJ/mol
   Li: 6 O at 1.97–2.42 Å
   Mn: 6 O at 1.90–2.22 Å
   Cr: 6 O at 1.96–2.02 Å
   O: 0 to 3 Mn at 1.90–2.22 Å, 3 Li at 1.97–2.42 Å, 0 to 3 Cr at 1.96–2.02 Å
E) I-4m2, 68.1 Å³ per formula unit, energy above the lowest 20.3 kJ/mol
   Li: 6 O at 2.02–2.24 Å
   Mn: 6 O at 1.94–2.02 Å
   Cr: 6 O at 1.97–2.02 Å
   O: 1 to 2 Cr at 1.97–2.02 Å, 3 Li at 2.02–2.24 Å, 1 to 2 Mn at 1.94–2.02 Å


## Polymorphs of Li2MnF5

1) P2_1/c, 90.5 Å³ per formula unit, relative energy 54.5 kJ/mol; a = 2.956 Å, b = 8.330 Å, c = 7.354 Å, β = 92.5 °
   Li: 5 F at 1.93–2.06 Å
   Mn: 6 F at 1.81–2.10 Å
   F: 1 to 4 Li at 1.93–2.06 Å, 0 to 2 Mn at 1.81–2.10 Å
2) P2_1/c, 83.4 Å³ per formula unit, relative energy 38.6 kJ/mol; a = 13.806 Å, b = 5.200 Å, c = 13.993 Å, β = 94.8 °
   Li: 4 to 6 F at 1.81–2.20 Å
   Mn: 5 to 6 F at 1.82–2.25 Å
   F: 0 to 3 Li at 1.81–2.20 Å, 1 to 2 Mn at 1.82–2.25 Å
3) P2_1/c, 97.9 Å³ per formula unit, relative energy 50.6 kJ/mol; a = 7.700 Å, b = 6.592 Å, c = 10.845 Å, β = 134.7 °
   Li: 4 F at 1.81–1.99 Å
   Mn: 6 F at 1.84–2.29 Å
   F: 1 to 2 Li at 1.81–1.99 Å, 1 to 2 Mn at 1.84–2.29 Å
4) Pna2_1, 94.6 Å³ per formula unit, relative energy 54.2 kJ/mol; a = 7.610 Å, b = 9.323 Å, c = 5.332 Å
   Li: 3 to 5 F at 1.80–2.17 Å
   Mn: 6 F at 1.81–2.09 Å
   F: 1 to 2 Mn at 1.81–2.09 Å, 0 to 3 Li at 1.80–2.17 Å
5) C2/c, 82.4 Å³ per formula unit, relative energy 0.0 kJ/mol; a = 9.874 Å, b = 4.926 Å, c = 7.316 Å, β = 112.1 °
   Li: 6 F at 1.87–2.29 Å
   Mn: 6 F at 1.85–2.10 Å
   F: 2 to 3 Li at 1.87–2.29 Å, 1 to 2 Mn at 1.85–2.10 Å
6) P2_1, 94.3 Å³ per formula unit, relative energy 66.7 kJ/mol; a = 5.482 Å, b = 11.254 Å, c = 6.188 Å, β = 99.1 °
   Li: 4 to 5 F at 1.79–2.20 Å
   Mn: 5 to 6 F at 1.81–2.26 Å
   F: 1 to 2 Mn at 1.81–2.26 Å, 1 to 3 Li at 1.79–2.20 Å